## Relaxed crystal structure (calculated, from a machine-learned potential, ±0.03 eV/atom)

Rb2K8Hg15Ge10S40
Space group P1 (No. 1), 75 atoms in the conventional cell
Cell: a = 6.333 Å, b = 9.667 Å, c = 31.465 Å, α = 92.94 °, β = 92.96 °, γ = 93.47 °
K: neighbours 8 S at 3.17–3.73 Å
Rb: neighbours 8 S at 3.24–3.72 Å
Hg: neighbours 4 S at 2.34–3.19 Å
Ge: neighbours 4 S at 2.17–2.24 Å
S: neighbours 1 Ge at 2.17–2.24 Å, 1 to 2 Hg at 2.34–3.19 Å, 0 to 2 K at 3.17–3.73 Å, 0 to 2 Rb at 3.24–3.72 Å
Volume 1917.2 Å³ per formula unit, formation energy -0.672 eV/atom

* * *

## Relaxed crystal structures (±0.05 eV per atom)

### LiMnVH2P2O10
Space group P-1 (No. 2), 17 atoms in the conventional cell
Cell: a = 5.066 Å, b = 5.196 Å, c = 7.196 Å, α = 108.25 °, β = 108.23 °, γ = 93.39 °
Li ×1 at 0.0000 0.0000 0.0000; neighbours 6 O at 2.00–2.10 Å
Mn ×1 at 0.0000 0.5000 0.0000; neighbours 6 O at 1.90–2.16 Å
V ×1 at 0.5000 0.0000 0.5000; neighbours 6 O at 1.88–1.94 Å
P ×2 at 0.6083 0.4041 0.2446; neighbours 4 O at 1.53 Å
H ×2 at 0.9982 0.8944 0.3155; neighbours 1 O at 0.97 Å
O ×2 at 0.8466 0.1192 0.7374; neighbours 1 H at 0.97 Å, 1 V at 1.93 Å, 1 Li at 2.10 Å, 1 Mn at 2.16 Å
O ×2 at 0.6763 0.7157 0.3603; neighbours 1 P at 1.53 Å, 1 V at 1.94 Å
O ×2 at 0.3576 0.7530 0.6033; neighbours 1 P at 1.53 Å, 1 V at 1.88 Å
O ×2 at 0.8192 0.3220 0.1332; neighbours 1 P at 1.53 Å, 1 Mn at 1.90 Å, 1 Li at 2.07 Å
O ×2 at 0.3075 0.3176 0.0849; neighbours 1 P at 1.53 Å, 1 Mn at 1.91 Å, 1 Li at 2.00 Å
Volume 168.3 Å³ per formula unit, formation energy -38.01 eV per formula unit

### Na15Zn7Nb5P18O72
Space group P1 (No. 1), 117 atoms in the conventional cell
Cell: a = 8.766 Å, b = 8.787 Å, c = 21.625 Å, α = 89.59 °, β = 89.64 °, γ = 60.22 °
Na: neighbours 6 to 8 O at 2.26–3.04 Å
Nb: neighbours 6 O at 1.88–2.06 Å
Zn: neighbours 6 O at 1.93–2.30 Å
P: neighbours 4 O at 1.47–1.62 Å
O: neighbours 1 P at 1.47–1.62 Å, 0 to 1 Zn at 1.93–2.30 Å, 0 to 3 Na at 2.26–3.04 Å, 0 to 1 Nb at 1.88–2.06 Å
Volume 1445.7 Å³ per formula unit, formation energy -293.05 eV per formula unit

### La2FeSi3
Space group P-6m2 (No. 187), 6 atoms in the conventional cell
Cell: a = 4.108 Å, c = 8.660 Å
La ×2 at 0.3333 0.6667 0.7475; neighbours 9 Si at 3.20–3.23 Å, 3 Fe at 3.20 Å, 8 La at 4.11–4.37 Å
Fe ×1 at 0.6667 0.3333 0.5000; neighbours 3 Si at 2.37 Å, 6 La at 3.20 Å
Si ×1 at 0.6667 0.3333 0.0000; neighbours 3 Si at 2.37 Å, 6 La at 3.23 Å
Si ×1 at 0.0000 0.0000 0.5000; neighbours 3 Fe at 2.37 Å, 6 La at 3.20 Å
Si ×1 at 0.0000 0.0000 0.0000; neighbours 3 Si at 2.37 Å, 6 La at 3.23 Å
Volume 126.6 Å³ per formula unit, formation energy -3.19 eV per formula unit
Same arrangement of atoms: La2Al3Ge, Eu2AuSi3